Crystal structures (calculated, ±0.07 eV per atom)

### TiH42N14Cl3
Space group P2/c (No. 13), 120 atoms in the conventional cell
Cell: a = 9.086 Å, b = 9.281 Å, c = 12.270 Å, β = 92.22 °
Ti ×2; neighbours 8 N at 2.27–2.30 Å
H ×4; neighbours 1 N at 1.02 Å
H ×4; neighbours 1 N at 1.02 Å
H ×4; neighbours 1 N at 1.02 Å
H ×4; neighbours 1 N at 1.02 Å
H ×4; neighbours 1 N at 1.02 Å
H ×4; neighbours 1 N at 1.02 Å
H ×4; neighbours 1 N at 1.02 Å
H ×4; neighbours 1 N at 1.03 Å
H ×4; neighbours 1 N at 1.02 Å
H ×4; neighbours 1 N at 1.02 Å
H ×4; neighbours 1 N at 1.03 Å
H ×4; neighbours 1 N at 1.02 Å
H ×4; neighbours 1 N at 1.01 Å
H ×4; neighbours 1 N at 1.02 Å
H ×4; neighbours 1 N at 1.02 Å
H ×4; neighbours 1 N at 1.02 Å
H ×4; neighbours 1 N at 1.02 Å
H ×4; neighbours 1 N at 1.02 Å
H ×4; neighbours 1 N at 1.02 Å
H ×4; neighbours 1 N at 1.02 Å
H ×4; neighbours 1 N at 1.02 Å
N ×4; neighbours 3 H at 1.02 Å, 1 Ti at 2.30 Å
N ×4; neighbours 3 H at 1.02 Å, 1 Ti at 2.30 Å
N ×4; neighbours 3 H at 1.02 Å, 1 Ti at 2.28 Å
N ×4; neighbours 3 H at 1.02 Å, 1 Ti at 2.27 Å
N ×4; neighbours 3 H at 1.01 Å
N ×4; neighbours 3 H at 1.02 Å
N ×4; neighbours 3 H at 1.02 Å
Cl ×4
Cl ×2
Volume 517.0 Å³ per formula unit, formation energy -27.91 eV per formula unit

### TlH2NCl2
Space group P1 (No. 1), 24 atoms in the conventional cell
Cell: a = 8.541 Å, b = 8.613 Å, c = 8.787 Å, α = 118.58 °, β = 118.87 °, γ = 90.83 °
Tl ×1; neighbours 6 Cl at 3.05–3.33 Å
Tl ×1; neighbours 6 Cl at 3.04–3.35 Å
Tl ×1; neighbours 6 Cl at 3.02–3.27 Å
Tl ×1; neighbours 6 Cl at 3.04–3.28 Å
H ×1; neighbours 1 N at 1.03 Å
H ×1; neighbours 1 N at 1.03 Å
H ×1; neighbours 1 N at 1.02 Å
H ×1; neighbours 1 N at 1.02 Å
H ×1; neighbours 1 N at 1.03 Å
H ×1; neighbours 1 N at 1.02 Å
H ×1; neighbours 1 N at 1.02 Å
H ×1; neighbours 1 N at 1.03 Å
N ×1; neighbours 2 H at 1.02 Å
N ×1; neighbours 2 H at 1.02 Å
N ×1; neighbours 2 H at 1.02 Å
N ×1; neighbours 2 H at 1.03 Å
Cl ×1; neighbours 3 Tl at 3.08–3.24 Å
Cl ×1; neighbours 3 Tl at 3.06–3.18 Å
Cl ×1; neighbours 3 Tl at 3.02–3.04 Å
Cl ×1; neighbours 3 Tl at 3.06–3.30 Å
Cl ×1; neighbours 3 Tl at 3.03–3.08 Å
Cl ×1; neighbours 3 Tl at 3.14–3.20 Å
Cl ×1; neighbours 3 Tl at 3.11–3.35 Å
Cl ×1; neighbours 3 Tl at 3.10–3.33 Å
Volume 117.8 Å³ per formula unit, formation energy 0.00 eV per formula unit

### Zr2HN2Cl2
Space group R3m (No. 160), 21 atoms in the conventional cell
Cell: a = 3.756 Å, c = 26.595 Å
Zr ×3; neighbours 4 N at 2.20–2.21 Å, 3 Cl at 2.77 Å
Zr ×3; neighbours 4 N at 2.05–2.18 Å, 3 Cl at 2.84 Å
H ×3; neighbours 1 N at 1.03 Å
N ×3; neighbours 1 H at 1.03 Å, 4 Zr at 2.18–2.21 Å
N ×3; neighbours 4 Zr at 2.05–2.20 Å
Cl ×3; neighbours 3 Zr at 2.77 Å
Cl ×3; neighbours 3 Zr at 2.84 Å
Volume 108.3 Å³ per formula unit, formation energy -10.24 eV per formula unit

### NaH2ClO5
Space group C2/c (No. 15), 72 atoms in the conventional cell
Cell: a = 15.292 Å, b = 5.456 Å, c = 10.845 Å, β = 110.15 °
Na ×4; neighbours 6 O at 2.34 Å, 2 Cl at 3.50 Å
Na ×4; neighbours 6 O at 2.34–2.41 Å, 2 Cl at 3.44 Å
H ×8; neighbours 1 O at 0.96 Å
H ×8; neighbours 1 O at 0.97 Å
Cl ×8; neighbours 4 O at 1.43 Å, 2 Na at 3.44–3.50 Å
O ×8; neighbours 1 Cl at 1.45 Å, 1 Na at 2.34 Å
O ×8; neighbours 1 Cl at 1.43 Å, 1 Na at 2.35 Å
O ×8; neighbours 1 Cl at 1.44 Å, 1 Na at 2.34 Å
O ×8; neighbours 1 Cl at 1.43 Å, 1 Na at 2.41 Å
O ×8; neighbours 2 H at 0.96 Å, 2 Na at 2.35–2.38 Å
Volume 106.2 Å³ per formula unit, formation energy -7.54 eV per formula unit

### NaH4ClO6
Space group Pbca (No. 61), 96 atoms in the conventional cell
Cell: a = 7.671 Å, b = 13.676 Å, c = 9.902 Å
Na ×8; neighbours 6 O at 2.33–2.45 Å
H ×8; neighbours 1 O at 0.97 Å
H ×8; neighbours 1 O at 0.97 Å
H ×8; neighbours 1 O at 0.97 Å
H ×8; neighbours 1 O at 0.97 Å
Cl ×8; neighbours 4 O at 1.43–1.45 Å
O ×8; neighbours 1 Cl at 1.45 Å, 1 Na at 2.35 Å
O ×8; neighbours 1 Cl at 1.43 Å
O ×8; neighbours 1 Cl at 1.44 Å, 1 Na at 2.45 Å
O ×8; neighbours 1 Cl at 1.44 Å
O ×8; neighbours 2 H at 0.97 Å, 2 Na at 2.39–2.41 Å
O ×8; neighbours 2 H at 0.97 Å, 2 Na at 2.33–2.36 Å
Volume 129.9 Å³ per formula unit, formation energy -10.87 eV per formula unit

### NaH6ClO5
Space group P-1 (No. 2), 26 atoms in the conventional cell
Cell: a = 5.365 Å, b = 6.388 Å, c = 8.795 Å, α = 72.12 °, β = 87.58 °, γ = 70.33 °
Na ×2; neighbours 6 O at 2.34–2.44 Å
H ×2; neighbours 1 O at 0.98 Å
H ×2; neighbours 1 O at 0.97 Å
H ×2; neighbours 1 O at 0.97 Å
H ×2; neighbours 1 O at 0.97 Å
H ×2; neighbours 1 O at 0.98 Å
H ×2; neighbours 1 O at 0.97 Å
Cl ×2; neighbours 2 O at 1.57 Å
O ×2; neighbours 2 H at 0.97 Å, 2 Na at 2.34–2.39 Å
O ×2; neighbours 2 H at 0.97 Å, 1 Na at 2.36 Å
O ×2; neighbours 1 Cl at 1.58 Å
O ×2; neighbours 1 Cl at 1.57 Å, 1 Na at 2.37 Å
O ×2; neighbours 2 H at 0.97 Å, 2 Na at 2.39–2.44 Å
Volume 134.7 Å³ per formula unit, formation energy -13.28 eV per formula unit

### Na7UH4S4ClO20
Space group C2/c (No. 15), 296 atoms in the conventional cell
Cell: a = 20.983 Å, b = 5.292 Å, c = 34.504 Å, β = 104.71 °
Na ×4; neighbours 4 O at 2.30–2.32 Å, 2 Cl at 2.99 Å
Na ×4; neighbours 8 O at 2.45–2.84 Å
Na ×8; neighbours 7 O at 2.30–2.93 Å
Na ×8; neighbours 6 O at 2.22–2.71 Å
Na ×8; neighbours 4 O at 2.28–2.45 Å, 2 Cl at 2.68–2.71 Å
Na ×8; neighbours 5 O at 2.33–2.44 Å, 1 Cl at 2.88 Å
Na ×8; neighbours 7 O at 2.41–2.94 Å, 1 Cl at 2.94 Å
Na ×8; neighbours 6 O at 2.34–2.66 Å
U ×8; neighbours 7 O at 1.77–2.50 Å
H ×8; neighbours 1 O at 0.96 Å
H ×8; neighbours 1 O at 0.97 Å
H ×8; neighbours 1 O at 0.96 Å
H ×8; neighbours 1 O at 0.97 Å
S ×8; neighbours 4 O at 1.46–1.49 Å
S ×8; neighbours 4 O at 1.46–1.49 Å
S ×8; neighbours 4 O at 1.45–1.52 Å
S ×8; neighbours 4 O at 1.46–1.50 Å
Cl ×8; neighbours 5 Na at 2.68–2.99 Å
O ×8; neighbours 1 S at 1.46 Å, 3 Na at 2.55–2.71 Å
O ×8; neighbours 1 S at 1.49 Å, 1 U at 2.41 Å, 1 Na at 2.46 Å
O ×8; neighbours 1 S at 1.46 Å, 3 Na at 2.32–2.49 Å
O ×8; neighbours 1 S at 1.49 Å, 1 U at 2.50 Å, 2 Na at 2.53–2.84 Å
O ×8; neighbours 1 S at 1.46 Å, 2 Na at 2.22–2.35 Å
O ×8; neighbours 1 S at 1.47 Å, 4 Na at 2.40–2.93 Å
O ×8; neighbours 1 S at 1.47 Å, 3 Na at 2.38–2.45 Å
O ×8; neighbours 1 S at 1.49 Å, 1 U at 2.35 Å
O ×8; neighbours 1 S at 1.47 Å, 3 Na at 2.30–2.46 Å
O ×8; neighbours 1 S at 1.45 Å, 2 Na at 2.28–2.51 Å
O ×8; neighbours 1 S at 1.46 Å, 2 Na at 2.34–2.41 Å
O ×8; neighbours 1 S at 1.52 Å, 1 U at 2.36 Å, 2 Na at 2.45–2.94 Å
O ×8; neighbours 1 S at 1.46 Å, 2 Na at 2.32–2.41 Å
O ×8; neighbours 1 S at 1.47 Å, 3 Na at 2.30–2.45 Å
O ×8; neighbours 1 S at 1.47 Å, 2 Na at 2.42–2.45 Å
O ×8; neighbours 1 S at 1.50 Å, 1 U at 2.34 Å, 1 Na at 2.65 Å
O ×8; neighbours 1 U at 1.77 Å, 1 Na at 2.48 Å
O ×8; neighbours 1 U at 1.78 Å, 1 Na at 2.45 Å
O ×8; neighbours 2 H at 0.96 Å, 2 Na at 2.32 Å
O ×8; neighbours 2 H at 0.96 Å, 2 Na at 2.34–2.43 Å
Volume 463.3 Å³ per formula unit, formation energy -74.62 eV per formula unit

### NaZn4H6SClO16
Space group P-1 (No. 2), 58 atoms in the conventional cell
Cell: a = 8.253 Å, b = 8.270 Å, c = 12.488 Å, α = 89.00 °, β = 87.08 °, γ = 60.16 °
Na ×2; neighbours 4 O at 2.33–2.61 Å, 1 Cl at 2.60 Å
Zn ×2; neighbours 6 O at 2.02–2.29 Å
Zn ×2; neighbours 6 O at 2.03–2.30 Å
Zn ×2; neighbours 6 O at 2.02–2.31 Å
Zn ×2; neighbours 3 O at 1.96 Å, 1 Cl at 2.27 Å
H ×2; neighbours 1 O at 0.96 Å
H ×2; neighbours 1 O at 0.96 Å
H ×2; neighbours 1 O at 0.96 Å
H ×2; neighbours 1 O at 0.97 Å
H ×2; neighbours 1 O at 0.97 Å
H ×2; neighbours 1 O at 0.98 Å
S ×2; neighbours 4 O at 1.45–1.51 Å
Cl ×2; neighbours 1 Zn at 2.27 Å, 1 Na at 2.60 Å
O ×2; neighbours 1 H at 0.96 Å, 3 Zn at 2.03–2.07 Å
O ×2; neighbours 1 H at 0.96 Å, 3 Zn at 2.02–2.07 Å
O ×2; neighbours 1 H at 0.96 Å, 3 Zn at 2.02–2.07 Å
O ×2; neighbours 1 H at 0.97 Å, 3 Zn at 1.97–2.12 Å
O ×2; neighbours 1 H at 0.97 Å, 3 Zn at 1.96–2.16 Å
O ×2; neighbours 1 H at 0.98 Å, 3 Zn at 1.96–2.14 Å
O ×2; neighbours 1 S at 1.51 Å, 3 Zn at 2.29–2.31 Å
O ×2; neighbours 1 S at 1.48 Å, 1 Na at 2.33 Å
O ×2; neighbours 1 S at 1.48 Å, 1 Na at 2.36 Å
O ×2; neighbours 1 S at 1.45 Å
O ×2; neighbours 1 O at 1.21 Å
O ×2; neighbours 1 O at 1.20 Å
O ×2; neighbours 1 O at 1.21 Å
O ×2; neighbours 1 O at 1.20 Å
O ×2; neighbours 1 O at 1.20 Å, 1 Na at 2.54 Å
O ×2; neighbours 1 O at 1.20 Å, 1 Na at 2.61 Å
Volume 369.2 Å³ per formula unit, formation energy -35.68 eV per formula unit

---

Crystal structures (±0.05 eV per atom)

NaZn4H6SClO16
Space group P1 (No. 1), 58 atoms in the conventional cell
Cell: a = 8.232 Å, b = 8.257 Å, c = 12.700 Å, α = 94.19 °, β = 102.08 °, γ = 119.62 °
Na ×1 at 0.4316 0.7088 0.6079; neighbours 6 O at 2.32–2.98 Å, 1 Cl at 2.62 Å
Na ×1 at 0.5988 0.3179 0.4025; neighbours 5 O at 2.35–2.62 Å, 1 Cl at 2.65 Å
Zn ×1 at 0.1394 0.7235 0.0085; neighbours 6 O at 2.02–2.29 Å
Zn ×1 at 0.2918 0.4257 0.0085; neighbours 6 O at 2.03–2.28 Å
Zn ×1 at 0.5951 0.8782 0.0139; neighbours 6 O at 2.02–2.34 Å
Zn ×1 at 0.8674 0.2870 0.9938; neighbours 6 O at 2.02–2.27 Å
Zn ×1 at 0.7152 0.5845 0.9930; neighbours 6 O at 2.02–2.29 Å
Zn ×1 at 0.4140 0.1333 0.9908; neighbours 6 O at 2.03–2.31 Å
Zn ×1 at 0.0838 0.0605 0.1541; neighbours 3 O at 1.96 Å, 1 Cl at 2.26 Å
Zn ×1 at 0.9266 0.9512 0.8508; neighbours 3 O at 1.96 Å, 1 Cl at 2.26 Å
H ×1 at 0.1529 0.5289 0.1591; neighbours 1 O at 0.96 Å
H ×1 at 0.6158 0.6654 0.1599; neighbours 1 O at 0.96 Å
H ×1 at 0.4647 0.9780 0.1597; neighbours 1 O at 0.96 Å
H ×1 at 0.8527 0.4814 0.8423; neighbours 1 O at 0.96 Å
H ×1 at 0.3907 0.3410 0.8415; neighbours 1 O at 0.96 Å
H ×1 at 0.5366 0.0253 0.8444; neighbours 1 O at 0.96 Å
H ×1 at 0.0077 0.7408 0.1659; neighbours 1 O at 0.98 Å
H ×1 at 0.4108 0.3100 0.1620; neighbours 1 O at 0.97 Å
H ×1 at 0.8444 0.1470 0.1705; neighbours 1 O at 0.97 Å
H ×1 at 0.9983 0.2696 0.8359; neighbours 1 O at 0.97 Å
H ×1 at 0.5958 0.7009 0.8403; neighbours 1 O at 0.97 Å
H ×1 at 0.1648 0.8655 0.8330; neighbours 1 O at 0.97 Å
S ×1 at 0.2235 0.5889 0.7779; neighbours 4 O at 1.46–1.51 Å
S ×1 at 0.7827 0.4228 0.2234; neighbours 4 O at 1.46–1.51 Å
Cl ×1 at 0.2127 0.1340 0.3388; neighbours 1 Zn at 2.26 Å, 1 Na at 2.65 Å
Cl ×1 at 0.8118 0.8797 0.6652; neighbours 1 Zn at 2.26 Å, 1 Na at 2.62 Å
O ×1 at 0.1406 0.5085 0.0816; neighbours 1 H at 0.96 Å, 3 Zn at 2.03–2.07 Å
O ×1 at 0.5686 0.6562 0.0823; neighbours 1 H at 0.96 Å, 3 Zn at 2.02–2.07 Å
O ×1 at 0.4184 0.9350 0.0810; neighbours 1 H at 0.96 Å, 3 Zn at 2.02–2.08 Å
O ×1 at 0.8659 0.5017 0.9200; neighbours 1 H at 0.96 Å, 3 Zn at 2.02–2.07 Å
O ×1 at 0.4384 0.3532 0.9194; neighbours 1 H at 0.96 Å, 3 Zn at 2.03–2.07 Å
O ×1 at 0.5887 0.0741 0.9226; neighbours 1 H at 0.96 Å, 3 Zn at 2.02–2.07 Å
O ×1 at 0.9949 0.7931 0.1003; neighbours 1 H at 0.98 Å, 3 Zn at 1.96–2.13 Å
O ×1 at 0.3006 0.2299 0.0975; neighbours 1 H at 0.97 Å, 3 Zn at 1.97–2.11 Å
O ×1 at 0.8667 0.1010 0.1053; neighbours 1 H at 0.97 Å, 3 Zn at 1.96–2.16 Å
O ×1 at 0.0118 0.2180 0.9016; neighbours 1 H at 0.97 Å, 3 Zn at 1.96–2.13 Å
O ×1 at 0.7064 0.7811 0.9044; neighbours 1 H at 0.97 Å, 3 Zn at 1.97–2.12 Å
O ×1 at 0.1427 0.9100 0.8987; neighbours 1 H at 0.97 Å, 3 Zn at 1.96–2.15 Å
O ×1 at 0.2884 0.6362 0.9024; neighbours 1 S at 1.51 Å, 3 Zn at 2.28–2.34 Å
O ×1 at 0.7193 0.3726 0.0988; neighbours 1 S at 1.51 Å, 3 Zn at 2.27–2.31 Å
O ×1 at 0.0181 0.4395 0.7414; neighbours 1 S at 1.46 Å
O ×1 at 0.3461 0.5269 0.7403; neighbours 1 S at 1.48 Å, 1 Na at 2.32 Å
O ×1 at 0.2595 0.7637 0.7384; neighbours 1 S at 1.47 Å, 1 Na at 2.54 Å
O ×1 at 0.9873 0.5752 0.2599; neighbours 1 S at 1.46 Å
O ×1 at 0.6568 0.4826 0.2582; neighbours 1 S at 1.48 Å, 1 Na at 2.35 Å
O ×1 at 0.7513 0.2513 0.2653; neighbours 1 S at 1.47 Å, 1 Na at 2.52 Å
O ×1 at 0.4925 0.7195 0.3373; neighbours 2 O at 1.26 Å
O ×1 at 0.4998 0.6463 0.4216; neighbours 1 O at 1.27 Å, 1 Na at 2.62 Å
O ×1 at 0.4249 0.8276 0.3363; neighbours 1 O at 1.26 Å
O ×1 at 0.4756 0.3091 0.6361; neighbours 2 O at 1.26 Å
O ×1 at 0.4992 0.4179 0.5674; neighbours 1 O at 1.27 Å, 2 Na at 2.62–2.76 Å
O ×1 at 0.5283 0.1908 0.6224; neighbours 1 O at 1.26 Å
O ×1 at 0.2023 0.8026 0.5114; neighbours 1 O at 1.27 Å, 1 Na at 2.51 Å
O ×1 at 0.9506 0.2357 0.5201; neighbours 2 O at 1.25–1.28 Å
O ×1 at 0.8905 0.6581 0.4811; neighbours 1 O at 1.26 Å, 1 Na at 2.56 Å
O ×1 at 0.7654 0.1459 0.4794; neighbours 1 O at 1.28 Å, 1 Na at 2.53 Å
O ×1 at 0.0427 0.6495 0.5017; neighbours 2 O at 1.26 Å, 1 Na at 2.98 Å
O ×1 at 0.0283 0.1376 0.5221; neighbours 1 O at 1.25 Å
Volume 358.9 Å³ per formula unit, formation energy -33.01 eV per formula unit

---

NaZn4H18SClO16
Space group P-3 (No. 147), 82 atoms in the conventional cell
Cell: a = 8.304 Å, c = 12.854 Å
Na ×2 at 0.3333 0.6667 0.5866; neighbours 6 O at 2.40–2.44 Å
Zn ×6 at 0.1281 0.7137 0.9951; neighbours 5 O at 2.02–2.12 Å
Zn ×2 at 0.0000 0.0000 0.1409; neighbours 3 O at 1.95 Å, 1 Cl at 2.28 Å
H ×6 at 0.0128 0.4556 0.7080; neighbours 1 O at 0.97 Å
H ×6 at 0.2371 0.9154 0.1572; neighbours 1 O at 0.97 Å
H ×6 at 0.2347 0.9240 0.6941; neighbours 1 O at 0.97 Å
H ×6 at 0.2639 0.9549 0.4956; neighbours 1 O at 0.97 Å
H ×6 at 0.2412 0.8262 0.4042; neighbours 1 O at 0.97 Å
H ×6 at 0.1184 0.4756 0.8538; neighbours 1 O at 0.97 Å
S ×2 at 0.3333 0.6667 0.2260; neighbours 4 O at 1.48 Å
Cl ×2 at 0.0000 0.0000 0.3182; neighbours 1 Zn at 2.28 Å
O ×6 at 0.1886 0.9411 0.0943; neighbours 1 H at 0.97 Å, 3 Zn at 1.95–2.12 Å
O ×6 at 0.2148 0.8245 0.4778; neighbours 2 H at 0.97 Å, 1 Na at 2.44 Å
O ×6 at 0.1054 0.4782 0.9287; neighbours 1 H at 0.97 Å, 3 Zn at 2.02–2.05 Å
O ×6 at 0.3190 0.8781 0.7086; neighbours 2 H at 0.97 Å, 1 Na at 2.40 Å
O ×6 at 0.3197 0.8271 0.2640; neighbours 1 S at 1.48 Å
O ×2 at 0.3333 0.6667 0.1104; neighbours 1 S at 1.49 Å
Volume 383.8 Å³ per formula unit, formation energy -56.61 eV per formula unit